Relaxed crystal structure (calculated, ±3 kJ/mol per atom)

### Li5CrO4
Space group Pbca (No. 61), 80 atoms in the conventional cell
Cell: a = 8.943 Å, b = 9.021 Å, c = 9.293 Å
Li ×8; neighbours 4 O at 1.91–2.04 Å
Li ×8; neighbours 4 O at 1.92–2.03 Å
Li ×8; neighbours 4 O at 1.95–1.98 Å
Li ×8; neighbours 4 O at 1.93–2.01 Å
Li ×8; neighbours 4 O at 1.92–2.01 Å
Cr ×8; neighbours 4 O at 1.87–1.91 Å
O ×8; neighbours 1 Cr at 1.87 Å, 5 Li at 1.97–2.03 Å
O ×8; neighbours 5 Li at 1.91–2.01 Å, 1 Cr at 1.91 Å
O ×8; neighbours 1 Cr at 1.88 Å, 5 Li at 1.92–2.01 Å
O ×8; neighbours 1 Cr at 1.89 Å, 5 Li at 1.93–2.04 Å
Volume 93.7 Å³ per formula unit, formation energy -2008 kJ/mol